## Relaxed crystal structure (calculated, from a machine-learned potential, ±0.03 eV/atom)

RbTmO3
Space group Pm-3m (No. 221), 5 atoms in the conventional cell
Cell: a = 4.400 Å
Rb ×1 at 0.5000 0.5000 0.5000; neighbours 12 O at 3.11 Å
Tm ×1 at 0.0000 0.0000 0.0000; neighbours 6 O at 2.20 Å
O ×3 at 0.0000 0.0000 0.5000; neighbours 2 Tm at 2.20 Å, 4 Rb at 3.11 Å
Volume 85.2 Å³ per formula unit, formation energy -2.036 eV/atom
Same arrangement of atoms: EuNbO3, YTiO3, AcFeO3, CsSrCl3